Crystal structures (calculated, from a machine-learned potential, ±3 kJ/mol per atom)

### MgCo4Sb2O12
Space group P1 (No. 1), 19 atoms in the conventional cell
Cell: a = 5.008 Å, b = 5.008 Å, c = 9.455 Å, α = 85.21 °, β = 80.17 °, γ = 60.12 °
Mg ×1 at 0.7623 0.6509 0.7476; neighbours 6 O at 2.08–2.14 Å
Co ×1 at 0.3438 0.3198 0.0052; neighbours 6 O at 1.89–1.96 Å
Co ×1 at 0.8311 0.3303 0.4921; neighbours 6 O at 1.89–2.00 Å
Co ×1 at 0.1648 0.6639 0.4921; neighbours 6 O at 1.89–2.00 Å
Co ×1 at 0.6725 0.6525 0.0200; neighbours 6 O at 1.90–1.93 Å
Sb ×1 at 0.0079 0.9861 0.0151; neighbours 6 O at 1.96–2.02 Å
Sb ×1 at 0.5003 0.0006 0.4736; neighbours 6 O at 1.94–2.06 Å
O ×1 at 0.7971 0.9841 0.5994; neighbours 2 Co at 1.92–2.00 Å, 1 Sb at 2.02 Å, 1 Mg at 2.14 Å
O ×1 at 0.6242 0.9975 0.1159; neighbours 2 Co at 1.91 Å, 1 Sb at 1.97 Å
O ×1 at 0.3967 0.9694 0.9017; neighbours 2 Co at 1.93–1.96 Å, 1 Sb at 2.02 Å, 1 Mg at 2.14 Å
O ×1 at 0.7088 0.3375 0.9018; neighbours 2 Co at 1.93–1.96 Å, 1 Sb at 2.02 Å, 1 Mg at 2.14 Å
O ×1 at 0.1777 0.9966 0.3861; neighbours 2 Co at 1.89 Å, 1 Sb at 1.95 Å
O ×1 at 0.5329 0.3505 0.3862; neighbours 2 Co at 1.89 Å, 1 Sb at 1.94 Å
O ×1 at 0.1199 0.3410 0.5982; neighbours 2 Co at 1.92 Å, 1 Sb at 2.06 Å, 1 Mg at 2.08 Å
O ×1 at 0.9858 0.3270 0.1143; neighbours 2 Co at 1.89 Å, 1 Sb at 1.96 Å
O ×1 at 0.3149 0.6358 0.1144; neighbours 2 Co at 1.89 Å, 1 Sb at 1.96 Å
O ×1 at 0.0281 0.6501 0.9018; neighbours 2 Co at 1.93–1.96 Å, 1 Sb at 2.02 Å, 1 Mg at 2.13 Å
O ×1 at 0.8881 0.6418 0.3850; neighbours 2 Co at 1.90 Å, 1 Sb at 1.98 Å
O ×1 at 0.4763 0.6643 0.5994; neighbours 2 Co at 1.92–2.00 Å, 1 Sb at 2.02 Å, 1 Mg at 2.14 Å
Volume 202.6 Å³ per formula unit, formation energy -2805 kJ/mol

---

### MgCo5SbO8
Space group Cm (No. 8), 30 atoms in the conventional cell
Cell: a = 10.486 Å, b = 5.987 Å, c = 6.368 Å, β = 125.21 °
Mg ×2 at 0.3105 0.0000 0.0190; neighbours 4 O at 1.91–2.12 Å
Co ×2 at 0.1428 0.5000 0.8994; neighbours 4 O at 1.92–2.16 Å, 1 Co at 2.22 Å
Co ×4 at 0.7260 0.7491 0.4591; neighbours 6 O at 2.03–2.21 Å
Co ×2 at 0.9778 0.0000 0.9600; neighbours 6 O at 2.06–2.25 Å
Co ×2 at 0.9817 0.5000 0.4732; neighbours 6 O at 2.14–2.26 Å, 1 Co at 2.22 Å
Sb ×2 at 0.9749 0.0000 0.4570; neighbours 6 O at 1.96–2.01 Å
O ×4 at 0.9809 0.2297 0.6918; neighbours 1 Sb at 2.01 Å, 4 Co at 2.14–2.21 Å
O ×2 at 0.7463 0.0000 0.2648; neighbours 3 Co at 1.92–2.03 Å, 1 Sb at 1.96 Å
O ×2 at 0.7388 0.0000 0.7024; neighbours 5 Co at 2.01–2.20 Å
O ×2 at 0.7181 0.5000 0.2190; neighbours 1 Mg at 2.00 Å, 4 Co at 2.07–2.26 Å
O ×2 at 0.7036 0.5000 0.6546; neighbours 1 Mg at 1.91 Å, 1 Sb at 1.96 Å, 2 Co at 2.04 Å
O ×4 at 0.4690 0.7356 0.2274; neighbours 1 Sb at 2.01 Å, 1 Mg at 2.12 Å, 3 Co at 2.18–2.25 Å
Volume 163.3 Å³ per formula unit, formation energy -2004 kJ/mol

---

### Mg2CoSbO6
Space group P2_1/m (No. 11), 20 atoms in the conventional cell
Cell: a = 4.988 Å, b = 7.430 Å, c = 5.214 Å, β = 90.13 °
Mg ×2 at 0.4789 0.7500 0.9211; neighbours 6 O at 2.02–2.30 Å
Mg ×2 at 0.0179 0.7500 0.4525; neighbours 6 O at 2.01–2.42 Å
Co ×2 at 0.5000 0.5000 0.5000; neighbours 6 O at 1.92–2.00 Å
Sb ×2 at 0.0000 0.5000 0.0000; neighbours 6 O at 1.94–2.01 Å
O ×4 at 0.6834 0.4294 0.8078; neighbours 1 Co at 1.92 Å, 1 Sb at 1.94 Å, 2 Mg at 2.11–2.42 Å
O ×4 at 0.8104 0.0707 0.3086; neighbours 1 Co at 1.92 Å, 1 Sb at 1.94 Å, 2 Mg at 2.01–2.30 Å
O ×2 at 0.1364 0.2500 0.9365; neighbours 2 Sb at 2.01 Å, 2 Mg at 2.06–2.17 Å
O ×2 at 0.6322 0.7500 0.5628; neighbours 2 Co at 2.00 Å, 2 Mg at 2.01 Å
Volume 96.6 Å³ per formula unit, formation energy -1999 kJ/mol

---

### Mg3Co2Si3O12
Space group Ia-3d (No. 230), 160 atoms in the conventional cell
Cell: a = 11.393 Å
Mg ×24 at 0.1250 0.0000 0.2500; neighbours 8 O at 2.18–2.30 Å
Co ×16 at 0.2500 0.7500 0.7500; neighbours 6 O at 1.89 Å
Si ×24 at 0.2500 0.6250 0.5000; neighbours 4 O at 1.63 Å
O ×96 at 0.3459 0.0323 0.5525; neighbours 1 Si at 1.63 Å, 1 Co at 1.89 Å, 2 Mg at 2.18–2.30 Å
Volume 184.9 Å³ per formula unit, formation energy -5147 kJ/mol

---

### MgCo2Si4O12
Space group P1 (No. 1), 19 atoms in the conventional cell
Cell: a = 5.219 Å, b = 6.380 Å, c = 6.396 Å, α = 83.18 °, β = 74.85 °, γ = 74.97 °
Mg ×1 at 0.7551 0.3009 0.7321; neighbours 6 O at 2.09–2.22 Å
Co ×1 at 0.2553 0.1121 0.9199; neighbours 6 O at 1.91–1.93 Å
Co ×1 at 0.7500 0.9152 0.1113; neighbours 6 O at 1.81–2.19 Å
Si ×1 at 0.2508 0.2261 0.3939; neighbours 4 O at 1.61–1.65 Å
Si ×1 at 0.2628 0.6409 0.8046; neighbours 4 O at 1.61–1.65 Å
Si ×1 at 0.7487 0.4065 0.2120; neighbours 4 O at 1.59–1.64 Å
Si ×1 at 0.7651 0.8240 0.6196; neighbours 4 O at 1.57–1.65 Å
O ×1 at 0.4545 0.3857 0.3594; neighbours 2 Si at 1.61 Å
O ×1 at 0.0564 0.6754 0.6481; neighbours 2 Si at 1.61 Å
O ×1 at 0.5739 0.6493 0.6649; neighbours 2 Si at 1.63 Å, 1 Mg at 2.22 Å
O ×1 at 0.9409 0.3660 0.3833; neighbours 2 Si at 1.63–1.65 Å, 1 Mg at 2.22 Å
O ×1 at 0.1701 0.1392 0.6443; neighbours 1 Si at 1.61 Å, 1 Co at 1.91 Å, 1 Mg at 2.10 Å
O ×1 at 0.3401 0.3896 0.8920; neighbours 1 Si at 1.62 Å, 1 Co at 1.91 Å, 1 Mg at 2.10 Å
O ×1 at 0.7774 0.9497 0.3913; neighbours 1 Si at 1.57 Å, 1 Co at 1.88 Å
O ×1 at 0.7359 0.6391 0.0886; neighbours 1 Si at 1.59 Å, 1 Co at 1.81 Å
O ×1 at 0.8685 0.2251 0.0271; neighbours 1 Si at 1.64 Å, 2 Co at 1.92–2.19 Å, 1 Mg at 2.09 Å
O ×1 at 0.6413 0.0053 0.8065; neighbours 1 Si at 1.65 Å, 2 Co at 1.92–2.14 Å, 1 Mg at 2.09 Å
O ×1 at 0.3553 0.0639 0.1949; neighbours 1 Si at 1.63 Å, 2 Co at 1.93–1.99 Å
O ×1 at 0.1604 0.8360 0.9708; neighbours 1 Si at 1.62 Å, 2 Co at 1.92–2.05 Å
Volume 198.2 Å³ per formula unit, formation energy -4747 kJ/mol

---

### MgCoSi2O6
Space group Pbca (No. 61), 80 atoms in the conventional cell
Cell: a = 5.162 Å, b = 18.152 Å, c = 8.824 Å
Mg ×8 at 0.1325 0.1242 0.6554; neighbours 6 O at 2.02–2.14 Å
Co ×8 at 0.8583 0.6227 0.4861; neighbours 6 O at 1.99–2.43 Å
Si ×8 at 0.0506 0.7282 0.1588; neighbours 4 O at 1.59–1.66 Å
Si ×8 at 0.2028 0.0272 0.3362; neighbours 4 O at 1.59–1.67 Å
O ×8 at 0.4536 0.1896 0.9966; neighbours 1 Si at 1.59 Å, 1 Mg at 2.02 Å, 1 Co at 2.02 Å
O ×8 at 0.8091 0.4328 0.5158; neighbours 1 Si at 1.59 Å, 1 Co at 1.99 Å, 1 Mg at 2.05 Å
O ×8 at 0.2007 0.5620 0.8373; neighbours 1 Si at 1.62 Å, 2 Mg at 2.06–2.14 Å, 1 Co at 2.07 Å
O ×8 at 0.3982 0.4468 0.6957; neighbours 2 Si at 1.67 Å, 1 Co at 2.43 Å
O ×8 at 0.4632 0.3168 0.1620; neighbours 1 Si at 1.61 Å, 2 Mg at 2.02–2.12 Å, 1 Co at 2.11 Å
O ×8 at 0.6710 0.1965 0.2746; neighbours 2 Si at 1.64–1.66 Å, 1 Co at 2.30 Å
Volume 103.4 Å³ per formula unit, formation energy -2735 kJ/mol